# Crystal structures (computed, from a machine-learned potential, ±1.2 kcal/mol per atom)

Li5Mn3P4O16
Space group Pm (No. 6), 28 atoms in the conventional cell
Cell: a = 4.688 Å, b = 5.878 Å, c = 10.336 Å, β = 91.18 °
Li ×2 at 0.9969 0.7429 0.9894; neighbours 6 O at 2.03–2.24 Å
Li ×2 at 0.5128 0.2580 0.5044; neighbours 6 O at 2.05–2.22 Å
Li ×1 at 0.0172 0.5000 0.7231; neighbours 6 O at 2.01–2.29 Å
Mn ×1 at 0.9836 0.0000 0.2779; neighbours 6 O at 2.08–2.23 Å
Mn ×1 at 0.4926 0.0000 0.7749; neighbours 6 O at 1.96–2.25 Å
Mn ×1 at 0.4916 0.5000 0.2177; neighbours 6 O at 2.08–2.28 Å
P ×1 at 0.9255 0.5000 0.4138; neighbours 4 O at 1.52–1.56 Å
P ×1 at 0.5679 0.5000 0.9011; neighbours 4 O at 1.51–1.57 Å
P ×1 at 0.4084 0.0000 0.0886; neighbours 4 O at 1.51–1.55 Å
P ×1 at 0.0922 0.0000 0.5973; neighbours 4 O at 1.51–1.57 Å
O ×1 at 0.8123 0.5000 0.5506; neighbours 1 P at 1.52 Å, 3 Li at 2.01–2.05 Å
O ×2 at 0.7860 0.7059 0.3417; neighbours 1 P at 1.56 Å, 2 Mn at 2.08–2.22 Å, 1 Li at 2.14 Å
O ×1 at 0.7711 0.0000 0.6006; neighbours 1 P at 1.51 Å, 2 Li at 2.17 Å, 1 Mn at 2.25 Å
O ×1 at 0.7313 0.0000 0.0926; neighbours 1 P at 1.51 Å, 1 Mn at 2.23 Å, 2 Li at 2.24 Å
O ×2 at 0.6943 0.7148 0.8329; neighbours 1 P at 1.57 Å, 1 Mn at 2.01 Å, 2 Li at 2.14–2.29 Å
O ×1 at 0.7092 0.5000 0.0371; neighbours 1 P at 1.54 Å, 2 Li at 2.03 Å, 1 Mn at 2.15 Å
O ×1 at 0.2774 0.0000 0.9508; neighbours 1 P at 1.54 Å, 2 Li at 2.05 Å, 1 Mn at 2.10 Å
O ×2 at 0.2762 0.2064 0.1589; neighbours 1 P at 1.55 Å, 2 Mn at 2.08–2.22 Å, 1 Li at 2.19 Å
O ×1 at 0.2465 0.5000 0.9019; neighbours 1 P at 1.51 Å, 3 Li at 2.07–2.12 Å
O ×1 at 0.2492 0.5000 0.4069; neighbours 1 P at 1.52 Å, 2 Li at 2.12 Å, 1 Mn at 2.28 Å
O ×2 at 0.2383 0.1999 0.6742; neighbours 1 P at 1.57 Å, 1 Mn at 1.96 Å, 2 Li at 2.11–2.22 Å
O ×1 at 0.2151 0.0000 0.4620; neighbours 1 P at 1.52 Å, 2 Li at 2.10 Å, 1 Mn at 2.17 Å
Volume 284.8 Å³ per formula unit, formation energy -1654 kcal/mol

---

RbKMg14O15
Space group Pm (No. 6), 31 atoms in the conventional cell
Cell: a = 8.995 Å, b = 3.972 Å, c = 10.640 Å, β = 91.45 °
K ×1 at 0.8669 0.0000 0.1109; neighbours 4 O at 2.48–2.79 Å
Rb ×1 at 0.1510 0.0000 0.5357; neighbours 10 O at 2.66–3.75 Å
Mg ×1 at 0.4726 0.0000 0.9682; neighbours 5 O at 2.00–2.11 Å
Mg ×1 at 0.4863 0.0000 0.5808; neighbours 5 O at 2.00–2.15 Å
Mg ×1 at 0.0445 0.5000 0.3209; neighbours 3 O at 1.91–2.06 Å
Mg ×1 at 0.0035 0.5000 0.7876; neighbours 5 O at 1.99–2.11 Å
Mg ×1 at 0.5286 0.5000 0.1498; neighbours 5 O at 2.01–2.12 Å
Mg ×1 at 0.4270 0.5000 0.7659; neighbours 5 O at 1.99–2.24 Å
Mg ×1 at 0.7465 0.5000 0.8939; neighbours 3 O at 1.91–1.92 Å
Mg ×1 at 0.7462 0.5000 0.4936; neighbours 5 O at 1.92–2.40 Å
Mg ×1 at 0.1792 0.5000 0.0215; neighbours 5 O at 2.07–2.28 Å
Mg ×1 at 0.4120 0.5000 0.3929; neighbours 5 O at 1.99–2.14 Å
Mg ×1 at 0.6127 0.0000 0.3307; neighbours 5 O at 1.99–2.08 Å
Mg ×1 at 0.8291 0.0000 0.6600; neighbours 4 O at 1.91–2.13 Å
Mg ×1 at 0.2795 0.0000 0.2150; neighbours 5 O at 2.00–2.14 Å
Mg ×1 at 0.2133 0.0000 0.8320; neighbours 5 O at 1.97–2.11 Å
O ×1 at 0.6926 0.0000 0.5162; neighbours 5 Mg at 1.94–2.08 Å
O ×1 at 0.2538 0.0000 0.0181; neighbours 5 Mg at 2.00–2.10 Å
O ×1 at 0.4025 0.0000 0.3895; neighbours 5 Mg at 1.99–2.15 Å, 1 Rb at 2.78 Å
O ×1 at 0.6292 0.5000 0.3250; neighbours 5 Mg at 1.99–2.10 Å
O ×1 at 0.7816 0.5000 0.7179; neighbours 5 Mg at 1.91–2.40 Å
O ×1 at 0.3063 0.5000 0.2100; neighbours 5 Mg at 2.00–2.28 Å
O ×1 at 0.2197 0.5000 0.8307; neighbours 5 Mg at 1.99–2.07 Å, 2 Rb at 3.75 Å
O ×1 at 0.9411 0.5000 0.9734; neighbours 3 Mg at 1.92–2.19 Å, 2 K at 2.57 Å
O ×1 at 0.9589 0.5000 0.4831; neighbours 2 Mg at 1.91 Å, 2 Rb at 2.68 Å
O ×1 at 0.5477 0.5000 0.9526; neighbours 5 Mg at 1.91–2.24 Å
O ×1 at 0.4385 0.5000 0.5793; neighbours 4 Mg at 1.99–2.03 Å, 2 Rb at 3.28 Å
O ×1 at 0.0701 0.0000 0.2731; neighbours 3 Mg at 2.00–2.06 Å, 1 K at 2.48 Å, 1 Rb at 2.87 Å
O ×1 at 0.0129 0.0000 0.7536; neighbours 4 Mg at 1.91–2.02 Å, 1 Rb at 2.66 Å
O ×1 at 0.5599 0.0000 0.1427; neighbours 4 Mg at 2.00–2.04 Å, 1 K at 2.79 Å
O ×1 at 0.4362 0.0000 0.7755; neighbours 5 Mg at 1.99–2.13 Å, 1 Rb at 3.57 Å
Volume 380.0 Å³ per formula unit, formation energy -1900 kcal/mol

---

K2Na2H6Sb2O3F10
Space group Cmcm (No. 63), 100 atoms in the conventional cell
Cell: a = 8.450 Å, b = 8.539 Å, c = 17.256 Å
K ×8 at 0.2625 0.5000 0.5000; neighbours 12 F at 2.70–3.31 Å
Na ×8 at 0.0000 0.2600 0.3842; neighbours 5 F at 2.23–2.36 Å, 1 O at 2.37 Å
Sb ×8 at 0.0000 0.7414 0.3685; neighbours 5 F at 1.98–2.16 Å
H ×8 at 0.9079 0.3899 0.2500; neighbours 1 O at 0.97 Å
H ×16 at 0.6701 0.5304 0.2944; neighbours 1 O at 0.97 Å
O ×4 at 0.0000 0.3212 0.2500; neighbours 2 H at 0.97 Å, 2 Na at 2.37 Å
O ×8 at 0.7387 0.5178 0.2500; neighbours 2 H at 0.97 Å
F ×8 at 0.0000 0.7856 0.4809; neighbours 1 Sb at 1.98 Å, 1 Na at 2.36 Å, 4 K at 2.74–3.31 Å
F ×16 at 0.2378 0.7474 0.3972; neighbours 1 Sb at 2.07 Å, 1 Na at 2.23 Å, 2 K at 2.77–2.79 Å
F ×8 at 0.0000 0.5185 0.4112; neighbours 1 Sb at 2.04 Å, 1 Na at 2.26 Å, 2 K at 2.70 Å
F ×8 at 0.0000 0.9943 0.3725; neighbours 1 Sb at 2.16 Å, 1 Na at 2.28 Å, 2 K at 2.98 Å
Volume 311.3 Å³ per formula unit, formation energy -1257 kcal/mol

---

Li4Mg
Space group R-3m (No. 166), 15 atoms in the conventional cell
Cell: a = 3.093 Å, c = 37.702 Å
Li ×6 at 0.3333 0.6667 0.0673; neighbours 9 Li at 3.07–3.09 Å, 3 Mg at 3.10 Å
Li ×6 at 0.6667 0.3333 0.1335; neighbours 12 Li at 3.07–3.09 Å
Mg ×3 at 0.0000 0.0000 0.0000; neighbours 6 Mg at 3.09 Å, 6 Li at 3.10 Å
Volume 104.1 Å³ per formula unit, formation energy -1 kcal/mol
Same arrangement of atoms: NbAu4, Tl4Sn, NbPd4, Ni4Zn